# Crystal structures (computed, machine-learned potential, ±5 kJ/mol per atom)

### MgMoW2Se2S4
Space group P-6m2 (No. 187), 10 atoms in the conventional cell
Cell: a = 3.193 Å, c = 21.279 Å
Mg ×1 at 0.6667 0.3333 0.5000; neighbours 2 S at 2.75 Å
Mo ×1 at 0.6667 0.3333 0.0000; neighbours 6 Se at 2.51 Å
W ×2 at 0.3333 0.6667 0.7025; neighbours 6 S at 2.41 Å
Se ×2 at 0.3333 0.6667 0.0798; neighbours 3 Mo at 2.51 Å
S ×2 at 0.6667 0.3333 0.6291; neighbours 3 W at 2.42 Å, 1 Mg at 2.75 Å
S ×2 at 0.6667 0.3333 0.2245; neighbours 3 W at 2.41 Å
Volume 187.9 Å³ per formula unit, formation energy -716 kJ/mol

### PrAuIn
Space group P-62m (No. 189), 9 atoms in the conventional cell
Cell: a = 7.652 Å, c = 4.175 Å
Pr ×3 at 0.0000 0.5886 0.0000; neighbours 5 Au at 3.11–3.15 Å, 6 In at 3.32–3.45 Å, 6 Pr at 4.00–4.17 Å
In ×3 at 0.0000 0.2507 0.5000; neighbours 4 Au at 2.84–2.92 Å, 2 In at 3.32 Å, 6 Pr at 3.32–3.45 Å
Au ×1 at 0.0000 0.0000 0.0000; neighbours 6 In at 2.84 Å, 3 Pr at 3.15 Å
Au ×2 at 0.6667 0.3333 0.5000; neighbours 3 In at 2.92 Å, 6 Pr at 3.11 Å
Volume 70.6 Å³ per formula unit, formation energy -240 kJ/mol
Same arrangement of atoms: NdCuIn, ErAuIn, MgSmAu, MgErAu

### Rb3Nb2S11
Space group P2_1/c (No. 14), 64 atoms in the conventional cell
Cell: a = 11.790 Å, b = 7.931 Å, c = 18.948 Å, β = 104.82 °
Rb ×4 at 0.4998 0.3287 0.1577; neighbours 12 S at 3.31–4.11 Å
Rb ×4 at 0.7340 0.8160 0.1137; neighbours 10 S at 3.23–3.89 Å
Rb ×4 at 0.0446 0.3437 0.1439; neighbours 10 S at 3.27–4.24 Å
Nb ×4 at 0.7900 0.1444 0.8348; neighbours 7 S at 2.21–2.93 Å
Nb ×4 at 0.6989 0.2725 0.9930; neighbours 7 S at 2.21–2.89 Å
S ×4 at 0.7308 0.9304 0.7592; neighbours 1 Nb at 2.21 Å, 4 Rb at 3.39–4.04 Å
S ×4 at 0.9782 0.2280 0.8122; neighbours 1 S at 2.09 Å, 1 Nb at 2.46 Å, 3 Rb at 3.34–3.52 Å
S ×4 at 0.9902 0.0703 0.9020; neighbours 1 S at 2.09 Å, 1 Nb at 2.45 Å, 2 Rb at 3.39–3.46 Å
S ×4 at 0.7017 0.4036 0.7757; neighbours 1 S at 2.08 Å, 1 Nb at 2.44 Å, 4 Rb at 3.37–3.89 Å
S ×4 at 0.6034 0.2783 0.8364; neighbours 1 S at 2.08 Å, 2 Nb at 2.45–2.89 Å, 2 Rb at 3.36–3.40 Å
S ×4 at 0.7576 0.9995 0.9485; neighbours 1 S at 2.07 Å, 2 Nb at 2.49–2.56 Å, 3 Rb at 3.53–4.24 Å
S ×4 at 0.5834 0.0134 0.9519; neighbours 1 S at 2.07 Å, 1 Nb at 2.48 Å, 3 Rb at 3.41–3.87 Å
S ×4 at 0.8731 0.3731 0.9585; neighbours 1 S at 2.09 Å, 2 Nb at 2.44–2.93 Å, 2 Rb at 3.27–3.58 Å
S ×4 at 0.7536 0.5600 0.9682; neighbours 1 S at 2.09 Å, 1 Nb at 2.45 Å, 3 Rb at 3.43–3.65 Å
S ×4 at 0.7628 0.2401 0.1123; neighbours 1 Nb at 2.21 Å, 3 Rb at 3.32–3.50 Å
S ×4 at 0.4960 0.3747 0.9832; neighbours 1 S at 2.08 Å, 1 Nb at 2.49 Å, 3 Rb at 3.23–3.57 Å
Volume 428.2 Å³ per formula unit, formation energy -1503 kJ/mol